## Relaxed crystal structures (computed, ±0.05 eV per atom)

### Au2Ga
Space group Cmc2_1 (No. 36), 24 atoms in the conventional cell
Cell: a = 3.220 Å, b = 17.766 Å, c = 6.894 Å
Ga ×4 at 0.5000 0.7097 0.2700; neighbours 8 Au at 2.59–2.79 Å
Ga ×4 at 0.5000 0.9400 0.3068; neighbours 9 Au at 2.61–2.75 Å
Au ×4 at 0.0000 0.5865 0.1792; neighbours 4 Ga at 2.61–2.79 Å, 9 Au at 2.89–3.22 Å
Au ×4 at 0.0000 0.6702 0.5495; neighbours 4 Ga at 2.61–2.64 Å, 8 Au at 2.89–3.22 Å
Au ×4 at 0.5000 0.6775 0.9043; neighbours 5 Ga at 2.59–2.73 Å, 7 Au at 2.89–3.22 Å
Au ×4 at 0.5000 0.5356 0.5022; neighbours 4 Ga at 2.68–2.70 Å, 8 Au at 2.89–3.22 Å
Volume 49.3 Å³ per formula unit, formation energy -0.47 eV per formula unit

---

### AuGa2
Space group Pnma (No. 62), 12 atoms in the conventional cell
Cell: a = 7.009 Å, b = 3.620 Å, c = 8.180 Å
Ga ×4 at 0.3726 0.2500 0.9350; neighbours 4 Au at 2.53–2.72 Å, 4 Ga at 2.76–2.97 Å
Ga ×4 at 0.9493 0.2500 0.1485; neighbours 5 Au at 2.77–2.85 Å, 2 Ga at 2.97 Å
Au ×4 at 0.7496 0.2500 0.8561; neighbours 9 Ga at 2.53–2.85 Å
Volume 51.9 Å³ per formula unit, formation energy -0.39 eV per formula unit

---

### AuGa3
Space group Fm-3m (No. 225), 16 atoms in the conventional cell
Cell: a = 6.565 Å
Ga ×8 at 0.7500 0.7500 0.2500; neighbours 4 Ga at 2.84 Å, 4 Au at 2.84 Å
Ga ×4 at 0.0000 0.0000 0.5000; neighbours 8 Ga at 2.84 Å
Au ×4 at 0.5000 0.5000 0.0000; neighbours 8 Ga at 2.84 Å
Volume 70.7 Å³ per formula unit, formation energy 0.17 eV per formula unit
Same arrangement of atoms: InSb3, MgSn3

---

### AuGa
Space group Pnma (No. 62), 8 atoms in the conventional cell
Cell: a = 6.144 Å, b = 3.508 Å, c = 6.312 Å
Ga ×4 at 0.1769 0.2500 0.0715; neighbours 6 Au at 2.59–2.71 Å, 2 Ga at 2.94 Å
Au ×4 at 0.0078 0.2500 0.6849; neighbours 6 Ga at 2.59–2.71 Å, 4 Au at 2.92–3.18 Å
Volume 34.0 Å³ per formula unit, formation energy -0.46 eV per formula unit

---

### HfAuGa
Space group P-6m2 (No. 187), 6 atoms in the conventional cell
Cell: a = 4.301 Å, c = 6.643 Å
Hf ×1 at 0.0000 0.0000 0.0000; neighbours 6 Au at 2.86 Å, 6 Ga at 3.13 Å, 8 Hf at 3.32–4.30 Å
Hf ×1 at 0.0000 0.0000 0.5000; neighbours 6 Ga at 2.86 Å, 6 Au at 3.13 Å, 8 Hf at 3.32–4.30 Å
Ga ×2 at 0.6667 0.3333 0.7125; neighbours 3 Au at 2.53 Å, 1 Ga at 2.82 Å, 6 Hf at 2.86–3.13 Å
Au ×2 at 0.3333 0.6667 0.2134; neighbours 3 Ga at 2.53 Å, 1 Au at 2.84 Å, 6 Hf at 2.86–3.13 Å
Volume 53.2 Å³ per formula unit, formation energy -1.84 eV per formula unit

---

### HoAuGa
Space group C2/m (No. 12), 12 atoms in the conventional cell
Cell: a = 10.311 Å, b = 4.421 Å, c = 6.984 Å, β = 131.55 °
Ho ×4 at 0.0378 0.5000 0.7969; neighbours 6 Au at 3.01–3.21 Å, 6 Ga at 3.06–3.23 Å, 6 Ho at 3.40–4.42 Å
Ga ×4 at 0.3406 0.5000 0.3940; neighbours 3 Au at 2.55–2.84 Å, 1 Ga at 2.56 Å, 6 Ho at 3.06–3.23 Å
Au ×4 at 0.1758 0.0000 0.2153; neighbours 3 Ga at 2.55–2.84 Å, 1 Au at 2.78 Å, 6 Ho at 3.01–3.21 Å
Volume 59.6 Å³ per formula unit, formation energy -2.59 eV per formula unit

---

K2GaAuI6
Space group P1 (No. 1), 10 atoms in the conventional cell
Cell: a = 7.503 Å, b = 7.600 Å, c = 8.550 Å, α = 95.17 °, β = 113.45 °, γ = 116.65 °
K ×1 at 0.5017 0.7240 0.2334; neighbours 9 I at 3.51–4.25 Å
K ×1 at 0.5055 0.2763 0.7698; neighbours 9 I at 3.52–4.26 Å
Ga ×1 at 0.0010 0.0176 0.0189; neighbours 5 I at 2.67–2.94 Å
Au ×1 at 0.9869 0.4911 0.4840; neighbours 4 I at 2.58–3.32 Å
I ×1 at 0.4530 0.1743 0.1567; neighbours 1 Ga at 2.69 Å, 1 Au at 3.30 Å, 3 K at 3.59–4.00 Å
I ×1 at 0.0289 0.2922 0.8383; neighbours 1 Ga at 2.69 Å, 3 K at 3.58–3.90 Å
I ×1 at 0.5442 0.8210 0.8390; neighbours 1 Ga at 2.67 Å, 3 K at 3.62–3.99 Å
I ×1 at 0.8854 0.7152 0.6322; neighbours 1 Au at 2.58 Å, 3 K at 3.51–4.26 Å
I ×1 at 0.1220 0.2780 0.3641; neighbours 1 Au at 2.59 Å, 1 Ga at 2.94 Å, 3 K at 3.52–4.25 Å
I ×1 at 0.9715 0.7104 0.1637; neighbours 1 Ga at 2.70 Å, 1 Au at 3.32 Å, 3 K at 3.57–3.84 Å
Volume 377.7 Å³ per formula unit, formation energy −8.13 eV per formula unit

---

GaAuN2I8
Space group Pnma (No. 62), 48 atoms in the conventional cell
Cell: a = 12.578 Å, b = 20.368 Å, c = 6.462 Å
Ga ×4 at 0.7694 0.7500 0.1243; neighbours 4 I at 2.51–2.60 Å
Au ×4 at 0.5000 0.5000 0.0000; neighbours 4 I at 2.63 Å
I ×8 at 0.6272 0.4325 0.2440; neighbours 1 Au at 2.63 Å, 2 I at 3.20–3.27 Å
I ×8 at 0.3722 0.5648 0.2504; neighbours 1 Au at 2.64 Å, 2 I at 3.20–3.27 Å
I ×4 at 0.7723 0.7500 0.5127; neighbours 1 Ga at 2.51 Å
I ×4 at 0.9586 0.7500 0.9938; neighbours 1 Ga at 2.52 Å
I ×8 at 0.6584 0.6501 0.9979; neighbours 1 Ga at 2.60 Å
N ×8 at 0.8813 0.4040 0.9990
Volume 413.9 Å³ per formula unit, formation energy 8.37 eV per formula unit

---

Rb2GaAuI6
Space group Fm-3m (No. 225), 40 atoms in the conventional cell
Cell: a = 11.380 Å
Rb ×8 at 0.7500 0.7500 0.7500; neighbours 12 I at 4.02 Å
Ga ×4 at 0.5000 0.0000 0.5000; neighbours 6 I at 2.81 Å
Au ×4 at 0.5000 0.0000 0.0000; neighbours 6 I at 2.88 Å
I ×24 at 0.2465 0.0000 0.0000; neighbours 1 Ga at 2.81 Å, 1 Au at 2.88 Å, 4 Rb at 4.02 Å
Volume 368.4 Å³ per formula unit, formation energy −8.02 eV per formula unit

---

Au2InGa2
Space group P6_3/mmc (No. 194), 10 atoms in the conventional cell
Cell: a = 4.178 Å, c = 12.875 Å
In ×2 at 0.0000 0.0000 0.7500; neighbours 6 Au at 2.80 Å
Ga ×4 at 0.6667 0.3333 0.4366; neighbours 4 Au at 2.60 Å, 3 Ga at 2.91 Å
Au ×4 at 0.6667 0.3333 0.8611; neighbours 4 Ga at 2.60 Å, 3 In at 2.80 Å, 1 Au at 2.86 Å
Volume 97.3 Å³ per formula unit, formation energy −1.21 eV per formula unit

---

La2Au3Ga5
Space group P-4m2 (No. 115), 10 atoms in the conventional cell
Cell: a = 4.345 Å, c = 10.877 Å
La ×2 at 0.0000 0.5000 0.7513; neighbours 7 Au at 3.28–4.27 Å, 10 Ga at 3.34–3.49 Å, 4 La at 4.35 Å
Ga ×1 at 0.0000 0.0000 0.5000; neighbours 4 Ga at 2.60 Å, 4 La at 3.49 Å
Ga ×1 at 0.5000 0.5000 0.5000; neighbours 4 Ga at 2.60 Å, 4 La at 3.49 Å
Ga ×2 at 0.0000 0.5000 0.3685; neighbours 1 Au at 2.44 Å, 4 Ga at 2.60 Å, 4 La at 3.34 Å
Ga ×1 at 0.5000 0.5000 0.0000; neighbours 8 Au at 2.68–3.07 Å, 4 La at 3.47 Å
Au ×2 at 0.0000 0.5000 0.1442; neighbours 3 Ga at 2.44–2.68 Å, 2 Au at 2.68 Å, 5 La at 3.28–4.27 Å
Au ×1 at 0.0000 0.0000 0.0000; neighbours 4 Au at 2.68 Å, 4 Ga at 3.07 Å, 4 La at 3.47 Å
Volume 205.4 Å³ per formula unit, formation energy −6.03 eV per formula unit

---

La2AuGa7
Space group P4mm (No. 99), 10 atoms in the conventional cell
Cell: a = 4.376 Å, c = 10.472 Å
La ×1 at 0.0000 0.0000 0.9947; neighbours 14 Ga at 3.29–4.09 Å, 4 Au at 3.38 Å, 4 La at 4.38 Å
La ×1 at 0.5000 0.5000 0.4924; neighbours 16 Ga at 3.29–3.47 Å, 1 Au at 3.86 Å, 4 La at 4.38 Å
Ga ×2 at 0.0000 0.5000 0.2487; neighbours 2 Au at 2.55 Å, 2 Ga at 2.61 Å, 4 La at 3.36–3.44 Å
Ga ×2 at 0.5000 0.0000 0.7497; neighbours 4 Ga at 2.58–2.62 Å, 4 La at 3.37–3.47 Å
Ga ×1 at 0.0000 0.0000 0.6188; neighbours 5 Ga at 2.45–2.58 Å, 5 La at 3.37–3.94 Å
Ga ×1 at 0.0000 0.0000 0.3850; neighbours 5 Ga at 2.45–2.61 Å, 5 La at 3.29–4.09 Å
Ga ×1 at 0.5000 0.5000 0.8881; neighbours 1 Au at 2.47 Å, 4 Ga at 2.62 Å, 4 La at 3.29 Å
Au ×1 at 0.5000 0.5000 0.1242; neighbours 5 Ga at 2.47–2.55 Å, 5 La at 3.38–3.86 Å
Volume 200.5 Å³ per formula unit, formation energy −6.57 eV per formula unit

---

LiAuGa2
Space group Cm (No. 8), 8 atoms in the conventional cell
Cell: a = 8.509 Å, b = 3.143 Å, c = 6.239 Å, β = 127.84 °
Li ×2 at 0.4521 0.5000 0.7246; neighbours 3 Au at 2.66–2.69 Å, 6 Ga at 2.70–2.81 Å, 2 Li at 3.14 Å
Ga ×2 at 0.1857 0.0000 0.2712; neighbours 3 Au at 2.63–2.67 Å, 3 Ga at 2.65–2.80 Å, 3 Li at 2.70–2.78 Å
Ga ×2 at 0.2962 0.5000 0.0126; neighbours 3 Au at 2.57–2.87 Å, 3 Ga at 2.65–2.80 Å, 3 Li at 2.80–2.81 Å
Au ×2 at 0.5657 0.0000 0.4916; neighbours 6 Ga at 2.57–2.87 Å, 3 Li at 2.66–2.69 Å, 2 Au at 3.14 Å
Volume 65.9 Å³ per formula unit, formation energy −0.96 eV per formula unit

---

Li2AuGa
Space group F-43m (No. 216), 16 atoms in the conventional cell
Cell: a = 6.127 Å
Li ×4 at 0.5000 0.5000 0.0000; neighbours 4 Li at 2.65 Å, 4 Ga at 2.65 Å, 6 Au at 3.06 Å
Li ×4 at 0.7500 0.2500 0.2500; neighbours 4 Au at 2.65 Å, 4 Li at 2.65 Å, 6 Ga at 3.06 Å
Ga ×4 at 0.2500 0.7500 0.7500; neighbours 4 Au at 2.65 Å, 10 Li at 2.65–3.06 Å
Au ×4 at 0.5000 0.5000 0.5000; neighbours 10 Li at 2.65–3.06 Å, 4 Ga at 2.65 Å
Volume 57.5 Å³ per formula unit, formation energy −1.90 eV per formula unit